## Relaxed crystal structures (calculated, ±0.05 eV/atom)

NaLaRu2O6
Space group Fm-3m (No. 225), 40 atoms in the conventional cell
Cell: a = 7.759 Å
Na ×4 at 0.0000 0.0000 0.0000; neighbours 12 O at 2.74 Å
La ×4 at 0.0000 0.5000 0.0000; neighbours 12 O at 2.74 Å
Ru ×8 at 0.2500 0.2500 0.7500; neighbours 6 O at 1.94 Å
O ×24 at 0.2500 0.7500 0.5000; neighbours 2 Ru at 1.94 Å, 2 La at 2.74 Å, 2 Na at 2.74 Å
Volume 116.8 Å³ per formula unit, formation energy -1.762 eV/atom
Same arrangement of atoms: BaSrSn2O6, KCeNb2O6, NaCeHf2O6, KPrNb2O6

LaAu
Space group Cmcm (No. 63), 8 atoms in the conventional cell
Cell: a = 3.945 Å, b = 11.459 Å, c = 4.770 Å
La ×4 at 0.0000 0.6369 0.2500; neighbours 7 Au at 3.15–3.21 Å, 10 La at 3.94–4.77 Å
Au ×4 at 0.0000 0.9160 0.2500; neighbours 2 Au at 3.07 Å, 7 La at 3.15–3.21 Å
Volume 53.9 Å³ per formula unit, formation energy -0.754 eV/atom

MgMn6O7F5
Space group P1 (No. 1), 19 atoms in the conventional cell
Cell: a = 5.216 Å, b = 5.608 Å, c = 7.588 Å, α = 82.99 °, β = 82.93 °, γ = 82.61 °
Mg ×1 at 0.9494 0.6670 0.8626; neighbours 3 F at 1.96–2.39 Å, 3 O at 1.98–2.00 Å
Mn ×1 at 0.4495 0.4335 0.9903; neighbours 4 O at 1.87–1.93 Å, 1 F at 2.45 Å
Mn ×1 at 0.5059 0.8222 0.6359; neighbours 3 O at 1.84–1.96 Å, 3 F at 1.97–2.44 Å
Mn ×1 at 0.5196 0.1726 0.3320; neighbours 4 O at 1.86–1.96 Å, 2 F at 2.19 Å
Mn ×1 at 0.9800 0.2780 0.6502; neighbours 3 O at 2.03–2.26 Å, 3 F at 2.03–2.23 Å
Mn ×1 at 0.0104 0.6691 0.3228; neighbours 3 O at 1.83–1.93 Å, 3 F at 2.02–2.31 Å
Mn ×1 at 0.0264 0.0727 0.0376; neighbours 3 O at 1.84–1.89 Å, 3 F at 1.97–2.55 Å
O ×1 at 0.8970 0.7760 0.1044; neighbours 2 Mn at 1.83–1.86 Å, 1 Mg at 1.98 Å
O ×1 at 0.7179 0.2527 0.1072; neighbours 3 Mn at 1.84–1.92 Å
O ×1 at 0.6627 0.5328 0.7744; neighbours 3 Mn at 1.93–2.24 Å, 1 Mg at 1.98 Å
O ×1 at 0.7306 0.8826 0.4281; neighbours 3 Mn at 1.87–1.96 Å
O ×1 at 0.3218 0.1050 0.5491; neighbours 3 Mn at 1.84–2.03 Å
O ×1 at 0.2897 0.4428 0.2280; neighbours 3 Mn at 1.90–1.96 Å
O ×1 at 0.1563 0.3421 0.8955; neighbours 3 Mn at 1.89–2.26 Å, 1 Mg at 2.00 Å
F ×1 at 0.7933 0.3812 0.4286; neighbours 3 Mn at 2.03–2.20 Å
F ×1 at 0.7929 0.9907 0.7787; neighbours 1 Mg at 1.96 Å, 3 Mn at 2.07–2.55 Å
F ×1 at 0.2696 0.8319 0.8599; neighbours 3 Mn at 1.97–2.45 Å, 1 Mg at 2.01 Å
F ×1 at 0.1450 0.6267 0.5645; neighbours 3 Mn at 2.02–2.44 Å, 1 Mg at 2.39 Å
F ×1 at 0.2820 0.9586 0.2086; neighbours 3 Mn at 1.97–2.31 Å
Volume 217.1 Å³ per formula unit, formation energy -2.367 eV/atom